Relaxed crystal structure (computed, ±5 kJ/mol per atom)

Sr3In2P4
Space group Pnnm (No. 58), 18 atoms in the conventional cell
Cell: a = 6.797 Å, b = 16.226 Å, c = 4.282 Å
Sr ×2 at 0.0000 0.5000 0.5000
Sr ×4 at 0.7880 0.8015 0.0000
In ×4 at 0.8655 0.0853 0.5000
P ×4 at 0.2441 0.3338 0.5000
P ×4 at 0.7602 0.9322 0.5000
Volume 236.1 Å³ per formula unit, formation energy -844 kJ/mol